# W7O6F30 polymorphs (calculated, ±7 meV/atom)

1) P-1, 587.9 Å³ per formula unit, energy above the lowest 0 meV/atom; a = 8.656 Å, b = 8.877 Å, c = 8.884 Å, α = 115.3 °, β = 99.5 °, γ = 99.3 °
   W: 0 to 5 F at 1.83 Å, 1 to 6 O at 1.88–1.90 Å
   O: 2 W at 1.88–1.90 Å
   F: 1 W at 1.83 Å

2) R-3, 590.3 Å³ per formula unit, energy above the lowest 0 meV/atom; a = 8.654 Å, c = 27.304 Å
   W: 1 to 6 O at 1.88–1.90 Å, 0 to 5 F at 1.83 Å
   O: 2 W at 1.88–1.90 Å
   F: 1 W at 1.83 Å

---

# WB polymorphs (±1.3 kJ/mol)

a) Cmcm, 20.6 Å³ per formula unit, relative energy 0.0 kJ/mol; a = 3.171 Å, b = 8.456 Å, c = 3.071 Å
   B (0.500, 0.438, 0.750): 2 B at 1.86 Å, 7 W at 2.32–2.48 Å
   W (0.500, 0.144, 0.750): 7 B at 2.32–2.48 Å, 10 W at 2.84–3.17 Å

b) I4_1/amd, 20.6 Å³ per formula unit, relative energy 0.5 kJ/mol; a = 3.121 Å, c = 16.915 Å; origin choice 2
   B (0.500, 0.250, 0.781): 2 B at 1.88 Å, 7 W at 2.31–2.48 Å
   W (0.500, 0.250, 0.928): 7 B at 2.31–2.48 Å, 10 W at 2.84–3.12 Å

---

# WB2 polymorphs (±1.9 kJ/mol)

1) P6/mmm, 26.3 Å³ per formula unit, relative energy 73.8 kJ/mol; a = 2.983 Å, c = 3.413 Å
   B (0.333, 0.667, 0.500): 3 B at 1.72 Å, 6 W at 2.42 Å
   W (0.000, 0.000, 0.000): 12 B at 2.42 Å, 8 W at 2.98–3.41 Å
2) P6_3/mmc, 27.3 Å³ per formula unit, relative energy 0.0 kJ/mol; a = 3.000 Å, c = 13.997 Å
   B (0.333, 0.667, 0.523): 3 B at 1.85 Å, 4 W at 2.21–2.34 Å
   B (0.000, 0.000, 0.250): 3 B at 1.73 Å, 6 W at 2.36 Å
   B (0.667, 0.333, 0.250): 3 B at 1.73 Å, 6 W at 2.36 Å
   W (0.333, 0.667, 0.135): 10 B at 2.21–2.36 Å, 7 W at 3.00–3.22 Å

---

# WB4 polymorphs (±0.8 kcal/mol)

A) P1, 41.6 Å³ per formula unit, relative energy 0.0 kcal/mol; a = 5.242 Å, b = 5.289 Å, c = 7.075 Å, α = 78.9 °, β = 79.2 °, γ = 60.3 °
   B: 3 to 5 B at 1.66–1.99 Å, 2 to 4 W at 2.21–3.07 Å
   W: 13 to 14 B at 2.21–3.07 Å, 2 to 4 W at 2.76–3.13 Å
B) P2_1/c, 43.5 Å³ per formula unit, relative energy 2.3 kcal/mol; a = 4.234 Å, b = 6.955 Å, c = 6.351 Å, β = 111.5 °
   B: 3 to 5 B at 1.62–1.87 Å, 2 to 4 W at 2.20–2.61 Å
   W: 12 B at 2.20–2.61 Å, 3 W at 3.23–3.39 Å